## Relaxed crystal structures (computed, machine-learned potential, ±3 kJ/mol per atom)

### Li3Co2Si2O8
Space group P1 (No. 1), 15 atoms in the conventional cell
Cell: a = 4.909 Å, b = 5.412 Å, c = 6.064 Å, α = 90.90 °, β = 90.10 °, γ = 91.00 °
Li ×1 at 0.5159 0.3421 0.7553; neighbours 4 O at 1.87–2.04 Å
Li ×1 at 0.5117 0.3371 0.2506; neighbours 4 O at 1.90–2.03 Å
Li ×1 at 0.9969 0.6687 0.2448; neighbours 4 O at 1.87–1.98 Å
Co ×1 at 0.4909 0.8327 0.9903; neighbours 4 O at 1.93–2.01 Å
Co ×1 at 0.0145 0.1652 0.5066; neighbours 4 O at 1.83–1.91 Å
Si ×1 at 0.9943 0.1595 0.0058; neighbours 4 O at 1.60–1.68 Å
Si ×1 at 0.5035 0.8286 0.4957; neighbours 4 O at 1.60–1.67 Å
O ×1 at 0.1009 0.8824 0.0193; neighbours 1 Si at 1.60 Å, 1 Li at 1.87 Å, 1 Co at 1.95 Å
O ×1 at 0.6640 0.1714 0.0022; neighbours 1 Si at 1.62 Å, 2 Li at 1.90–1.92 Å, 1 Co at 2.01 Å
O ×1 at 0.1149 0.2886 0.7807; neighbours 1 Si at 1.65 Å, 1 Co at 1.84 Å, 1 Li at 1.99 Å
O ×1 at 0.5801 0.6789 0.7117; neighbours 1 Si at 1.60 Å, 1 Li at 1.87 Å, 1 Co at 1.93 Å
O ×1 at 0.1727 0.8617 0.4789; neighbours 1 Si at 1.64 Å, 1 Co at 1.83 Å, 1 Li at 1.94 Å
O ×1 at 0.6305 0.1173 0.5010; neighbours 1 Si at 1.67 Å, 1 Co at 1.90 Å, 2 Li at 2.03 Å
O ×1 at 0.6034 0.6821 0.2749; neighbours 1 Si at 1.63 Å, 2 Li at 1.92–1.94 Å, 1 Co at 2.00 Å
O ×1 at 0.0997 0.3165 0.2317; neighbours 1 Si at 1.68 Å, 1 Co at 1.91 Å, 2 Li at 1.98–2.03 Å
Volume 161.0 Å³ per formula unit, formation energy -3381 kJ/mol

### Li2CoSiO4
Space group Pmn2_1 (No. 31), 16 atoms in the conventional cell
Cell: a = 6.126 Å, b = 5.348 Å, c = 4.898 Å
Li ×4 at 0.2515 0.1670 0.9921; neighbours 4 O at 1.92–1.96 Å
Co ×2 at 0.5000 0.3375 0.4924; neighbours 4 O at 1.97–2.00 Å
Si ×2 at 0.5000 0.6738 0.9997; neighbours 4 O at 1.63 Å
O ×2 at 0.5000 0.3822 0.8970; neighbours 1 Si at 1.64 Å, 2 Li at 1.96 Å, 1 Co at 2.00 Å
O ×2 at 0.5000 0.6759 0.3328; neighbours 1 Si at 1.63 Å, 2 Li at 1.92 Å, 1 Co at 1.97 Å
O ×4 at 0.2181 0.1814 0.3900; neighbours 1 Si at 1.63 Å, 2 Li at 1.94–1.96 Å, 1 Co at 1.98 Å
Volume 80.2 Å³ per formula unit, formation energy -1917 kJ/mol

### Li2Co2Si2O7
Space group Ama2 (No. 40), 52 atoms in the conventional cell
Cell: a = 12.987 Å, b = 8.213 Å, c = 4.990 Å
Li ×8 at 0.4164 0.2986 0.0458; neighbours 4 O at 1.92–2.03 Å
Co ×4 at 0.0000 0.5000 0.5259; neighbours 6 O at 2.05–2.22 Å
Co ×4 at 0.2500 0.4969 0.5145; neighbours 5 O at 2.04–2.16 Å
Si ×8 at 0.8634 0.3502 0.0473; neighbours 4 O at 1.60–1.68 Å
O ×4 at 0.7500 0.2594 0.1119; neighbours 2 Si at 1.68 Å, 1 Co at 2.16 Å
O ×8 at 0.8644 0.3981 0.7339; neighbours 1 Si at 1.61 Å, 1 Li at 1.99 Å, 2 Co at 2.04–2.21 Å
O ×8 at 0.1295 0.4884 0.2355; neighbours 1 Si at 1.63 Å, 1 Li at 1.92 Å, 2 Co at 2.10–2.22 Å
O ×8 at 0.9477 0.2229 0.1483; neighbours 1 Si at 1.60 Å, 2 Li at 1.94–2.03 Å, 1 Co at 2.05 Å
Volume 133.1 Å³ per formula unit, formation energy -3007 kJ/mol

### LiCoSnO4
Space group P4_322 (No. 95), 28 atoms in the conventional cell
Cell: a = 5.972 Å, c = 8.465 Å
Li ×4 at 0.5000 0.7144 0.0000; neighbours 6 O at 2.00–2.23 Å
Co ×4 at 0.2535 0.7465 0.3750; neighbours 4 O at 1.81–1.97 Å
Sn ×4 at 0.7307 0.0000 0.2500; neighbours 6 O at 2.02–2.09 Å
O ×8 at 0.4974 0.7561 0.2493; neighbours 1 Co at 1.81 Å, 2 Li at 2.00–2.12 Å, 1 Sn at 2.02 Å
O ×8 at 0.7586 0.9830 0.0081; neighbours 1 Co at 1.97 Å, 2 Sn at 2.06–2.09 Å, 1 Li at 2.23 Å
Volume 75.5 Å³ per formula unit, formation energy -1155 kJ/mol
Same arrangement of atoms: LiMnFeO4, LiMnVO4, LiMnSbO4, LiCoVO4

### Li2Co2SnO6
Space group Cmce (No. 64), 44 atoms in the conventional cell
Cell: a = 8.769 Å, b = 5.026 Å, c = 9.844 Å
Li ×8 at 0.7500 0.0813 0.2500; neighbours 4 O at 1.99–2.02 Å
Co ×8 at 0.6643 0.0000 0.5000; neighbours 6 O at 1.91–1.95 Å
Sn ×4 at 0.0000 0.0000 0.5000; neighbours 6 O at 2.03–2.07 Å
O ×8 at 0.5000 0.3503 0.1018; neighbours 2 Co at 1.91 Å, 1 Sn at 2.03 Å
O ×16 at 0.6781 0.3264 0.3946; neighbours 2 Co at 1.94 Å, 2 Li at 1.99–2.02 Å, 1 Sn at 2.07 Å
Volume 108.5 Å³ per formula unit, formation energy -1839 kJ/mol

### Li2CoSnO4
Space group I-4m2 (No. 119), 16 atoms in the conventional cell
Cell: a = 4.150 Å, c = 8.888 Å
Li ×2 at 0.5000 0.0000 0.2500; neighbours 6 O at 2.09–2.28 Å
Li ×2 at 0.0000 0.0000 0.5000; neighbours 6 O at 2.08–2.43 Å
Co ×2 at 0.0000 0.5000 0.2500; neighbours 6 O at 2.09–2.17 Å
Sn ×2 at 0.5000 0.5000 0.5000; neighbours 6 O at 2.01–2.08 Å
O ×4 at 0.0000 0.5000 0.4939; neighbours 2 Sn at 2.08 Å, 3 Li at 2.08–2.28 Å, 1 Co at 2.17 Å
O ×4 at 0.5000 0.5000 0.2733; neighbours 1 Sn at 2.01 Å, 2 Co at 2.09 Å, 3 Li at 2.09–2.43 Å
Volume 76.5 Å³ per formula unit, formation energy -1487 kJ/mol
Same arrangement of atoms: Li2CoFeO4, Li2MgZrO4, Li2CrFeO4, Ag2BiSnS4

## Relaxed crystal structures (±0.03 eV/atom)

### Li2Co3SnO8
Space group R3m (No. 160), 42 atoms in the conventional cell
Cell: a = 5.759 Å, c = 13.953 Å
Li ×3; neighbours 4 O at 1.92–2.01 Å
Li ×3; neighbours 6 O at 1.98–2.02 Å
Co ×9; neighbours 6 O at 1.83–1.99 Å
Sn ×3; neighbours 4 O at 1.93–2.01 Å
O ×3; neighbours 3 Co at 1.89 Å, 1 Li at 2.01 Å
O ×9; neighbours 2 Co at 1.83 Å, 2 Li at 1.92–2.02 Å
O ×9; neighbours 1 Sn at 1.93 Å, 2 Co at 1.94 Å, 1 Li at 1.98 Å
O ×3; neighbours 3 Co at 1.99 Å, 1 Sn at 2.01 Å
Volume 133.6 Å³ per formula unit, formation energy -1.557 eV/atom
Same arrangement of atoms: Li2Co3FeO8, Li2NiFe3O8, Li2Co3NiO8, CuAl2Cr3S8

### Li2Co3SnO8
Space group R-3m (No. 166), 42 atoms in the conventional cell
Cell: a = 5.681 Å, c = 14.653 Å
Li ×6; neighbours 4 O at 1.88–2.17 Å
Co ×9; neighbours 6 O at 1.91 Å
Sn ×3; neighbours 6 O at 2.05 Å
O ×18; neighbours 1 Li at 1.88 Å, 2 Co at 1.91 Å, 1 Sn at 2.05 Å
O ×6; neighbours 3 Co at 1.91 Å, 1 Li at 2.17 Å
Volume 136.5 Å³ per formula unit, formation energy -1.626 eV/atom
Same arrangement of atoms: Mg2SmMo3S8, Mg2LuV3S8, Mg2LaCr3S8, Mg2YCr3S8

### Li5Co3Sn2O10
Space group P1 (No. 1), 20 atoms in the conventional cell
Cell: a = 5.052 Å, b = 5.822 Å, c = 7.699 Å, α = 111.04 °, β = 90.11 °, γ = 114.86 °
Li ×1; neighbours 6 O at 1.97–2.45 Å
Li ×1; neighbours 5 O at 1.91–2.36 Å
Li ×1; neighbours 6 O at 2.09–2.18 Å
Li ×1; neighbours 6 O at 1.98–2.46 Å
Li ×1; neighbours 6 O at 1.99–2.48 Å
Co ×1; neighbours 6 O at 2.09–2.25 Å, 2 Co at 2.55–2.59 Å
Co ×1; neighbours 6 O at 2.05–2.15 Å, 1 Co at 2.55 Å
Co ×1; neighbours 6 O at 1.92–1.97 Å, 1 Co at 2.59 Å
Sn ×1; neighbours 6 O at 2.02–2.08 Å
Sn ×1; neighbours 6 O at 2.03–2.08 Å
O ×1; neighbours 3 Co at 1.96–2.16 Å, 1 Sn at 2.08 Å, 1 Li at 2.10 Å
O ×1; neighbours 3 Co at 1.97–2.16 Å, 1 Sn at 2.07 Å, 2 Li at 2.35–2.48 Å
O ×1; neighbours 4 Li at 2.01–2.33 Å, 2 Sn at 2.06 Å
O ×1; neighbours 1 Co at 1.92 Å, 4 Li at 1.98–2.39 Å, 1 Sn at 2.03 Å
O ×1; neighbours 3 Li at 2.02–2.15 Å, 1 Sn at 2.07 Å, 2 Co at 2.09–2.10 Å
O ×1; neighbours 2 Co at 1.94–2.12 Å, 1 Sn at 2.07 Å, 3 Li at 2.13–2.25 Å
O ×1; neighbours 4 Li at 1.91–2.22 Å, 1 Sn at 2.02 Å, 1 Co at 2.05 Å
O ×1; neighbours 4 Li at 2.04–2.45 Å, 2 Sn at 2.06–2.08 Å
O ×1; neighbours 3 Co at 1.96–2.25 Å, 2 Li at 2.04–2.40 Å, 1 Sn at 2.06 Å
O ×1; neighbours 3 Co at 1.93–2.10 Å, 1 Sn at 2.08 Å, 2 Li at 2.36–2.46 Å
Volume 188.6 Å³ per formula unit, formation energy -1.810 eV/atom

### Li2Co3SnO8
Space group P4_332 (No. 212), 56 atoms in the conventional cell
Cell: a = 8.150 Å
Li ×8; neighbours 4 O at 1.91–1.96 Å
Co ×12; neighbours 6 O at 1.88–1.92 Å
Sn ×4; neighbours 6 O at 2.06 Å
O ×24; neighbours 2 Co at 1.91 Å, 1 Li at 1.96 Å, 1 Sn at 2.06 Å
O ×8; neighbours 3 Co at 1.88 Å, 1 Li at 1.91 Å
Volume 135.3 Å³ per formula unit, formation energy -1.639 eV/atom
Same arrangement of atoms: Li2VSi3O8, Li2Cr3NbO8, Li2Co3NiO8, Li2Cr3FeO8

### Li5Co3Sn2O10
Space group P-1 (No. 2), 20 atoms in the conventional cell
Cell: a = 5.026 Å, b = 5.199 Å, c = 7.846 Å, α = 72.82 °, β = 72.21 °, γ = 80.69 °
Li ×2; neighbours 6 O at 2.02–2.33 Å
Li ×2; neighbours 6 O at 2.01–2.29 Å
Li ×1; neighbours 6 O at 2.06–2.37 Å
Co ×1; neighbours 6 O at 1.94–1.98 Å
Co ×2; neighbours 6 O at 2.04–2.24 Å
Sn ×2; neighbours 6 O at 2.01–2.10 Å
O ×2; neighbours 3 Co at 1.98–2.13 Å, 1 Sn at 2.10 Å, 2 Li at 2.17–2.33 Å
O ×2; neighbours 3 Co at 1.96–2.24 Å, 1 Sn at 2.07 Å, 2 Li at 2.10–2.22 Å
O ×2; neighbours 2 Sn at 2.03–2.07 Å, 4 Li at 2.06–2.31 Å
O ×2; neighbours 2 Co at 1.94–2.04 Å, 1 Sn at 2.07 Å, 3 Li at 2.11–2.37 Å
O ×2; neighbours 1 Sn at 2.01 Å, 4 Li at 2.01–2.14 Å, 1 Co at 2.04 Å
Volume 185.9 Å³ per formula unit, formation energy -1.855 eV/atom

### Li2Co3SnO8
Space group P6_3mc (No. 186), 28 atoms in the conventional cell
Cell: a = 5.677 Å, c = 9.359 Å
Li ×2; neighbours 4 O at 1.88–2.03 Å
Li ×2; neighbours 4 O at 1.76–1.85 Å
Co ×6; neighbours 6 O at 1.88–1.92 Å
Sn ×2; neighbours 6 O at 2.02–2.11 Å
O ×6; neighbours 1 Li at 1.85 Å, 2 Co at 1.92 Å, 1 Sn at 2.02 Å
O ×6; neighbours 1 Li at 1.88 Å, 2 Co at 1.90 Å, 1 Sn at 2.11 Å
O ×2; neighbours 3 Co at 1.88 Å, 1 Li at 2.03 Å
O ×2; neighbours 1 Li at 1.76 Å, 3 Co at 1.88 Å
Volume 130.6 Å³ per formula unit, formation energy -1.643 eV/atom
Same arrangement of atoms: Li2Cr3TeO8, Li2Fe3NbO8, Li2Cr3NbO8, Li2Co3FeO8

### Li5Co5Sn2O12
Space group C2 (No. 5), 48 atoms in the conventional cell
Cell: a = 5.131 Å, b = 8.999 Å, c = 9.898 Å, β = 101.69 °
Li ×4; neighbours 6 O at 2.02–2.48 Å
Li ×4; neighbours 6 O at 2.08–2.28 Å
Li ×2; neighbours 6 O at 2.10–2.18 Å
Co ×2; neighbours 6 O at 2.06–2.14 Å
Co ×4; neighbours 6 O at 2.06–2.19 Å
Co ×2; neighbours 6 O at 2.10–2.11 Å
Co ×2; neighbours 6 O at 1.93–2.00 Å
Sn ×2; neighbours 6 O at 2.05–2.07 Å
Sn ×2; neighbours 6 O at 2.05 Å
O ×4; neighbours 2 Co at 1.95–2.10 Å, 1 Sn at 2.07 Å, 3 Li at 2.07–2.19 Å
O ×4; neighbours 1 Sn at 2.06 Å, 3 Co at 2.10 Å, 2 Li at 2.24–2.28 Å
O ×4; neighbours 2 Co at 2.00–2.19 Å, 3 Li at 2.02–2.11 Å, 1 Sn at 2.05 Å
O ×4; neighbours 1 Sn at 2.05 Å, 3 Co at 2.06–2.16 Å, 2 Li at 2.08 Å
O ×4; neighbours 2 Co at 1.93–2.06 Å, 1 Sn at 2.06 Å, 3 Li at 2.09–2.48 Å
O ×4; neighbours 1 Sn at 2.05 Å, 2 Li at 2.07–2.17 Å, 3 Co at 2.10–2.14 Å
Volume 223.8 Å³ per formula unit, formation energy -1.769 eV/atom

### Li4Co2Ti3Sn3O16
Space group P1 (No. 1), 28 atoms in the conventional cell
Cell: a = 6.028 Å, b = 6.041 Å, c = 9.679 Å, α = 89.81 °, β = 89.71 °, γ = 60.22 °
Li ×1; neighbours 4 O at 1.97–2.02 Å
Li ×1; neighbours 4 O at 1.76–2.03 Å
Li ×1; neighbours 4 O at 1.76–1.97 Å
Li ×1; neighbours 4 O at 1.96–2.05 Å
Ti ×1; neighbours 6 O at 1.91–2.03 Å
Ti ×1; neighbours 6 O at 1.78–2.28 Å
Ti ×1; neighbours 6 O at 1.76–2.39 Å
Co ×1; neighbours 6 O at 2.10–2.26 Å
Co ×1; neighbours 6 O at 2.10–2.30 Å
Sn ×1; neighbours 6 O at 2.04–2.08 Å
Sn ×1; neighbours 6 O at 2.04–2.07 Å
Sn ×1; neighbours 6 O at 2.03–2.09 Å
O ×1; neighbours 1 Li at 1.91 Å, 1 Ti at 1.96 Å, 1 Sn at 2.08 Å, 1 Co at 2.10 Å
O ×1; neighbours 1 Li at 1.96 Å, 2 Sn at 2.04 Å, 1 Co at 2.19 Å
O ×1; neighbours 1 Li at 2.01 Å, 1 Ti at 2.03 Å, 2 Sn at 2.07 Å
O ×1; neighbours 1 Li at 1.76 Å, 1 Ti at 1.97 Å, 2 Sn at 2.06 Å
O ×1; neighbours 1 Li at 1.76 Å, 2 Ti at 1.98–2.00 Å, 1 Sn at 2.07 Å
O ×1; neighbours 1 Li at 1.97 Å, 1 Ti at 2.03 Å, 1 Sn at 2.03 Å, 1 Co at 2.10 Å
O ×1; neighbours 1 Ti at 1.91 Å, 1 Li at 2.03 Å, 1 Sn at 2.08 Å, 1 Co at 2.26 Å
O ×1; neighbours 1 Ti at 1.93 Å, 1 Li at 2.02 Å, 1 Sn at 2.07 Å, 1 Co at 2.23 Å
O ×1; neighbours 1 Li at 2.03 Å, 2 Sn at 2.04 Å, 1 Co at 2.11 Å
O ×1; neighbours 2 Ti at 1.78–2.39 Å, 1 Li at 1.92 Å, 1 Co at 2.11 Å
O ×1; neighbours 1 Li at 1.97 Å, 1 Ti at 1.98 Å, 1 Sn at 2.03 Å, 1 Co at 2.20 Å
O ×1; neighbours 1 Ti at 1.92 Å, 1 Li at 1.99 Å, 1 Sn at 2.08 Å, 1 Co at 2.22 Å
O ×1; neighbours 2 Ti at 1.99–2.02 Å, 1 Li at 2.05 Å, 1 Sn at 2.09 Å
O ×1; neighbours 1 Li at 1.92 Å, 1 Ti at 2.03 Å, 1 Sn at 2.05 Å, 1 Co at 2.10 Å
O ×1; neighbours 2 Ti at 1.76–2.28 Å, 1 Li at 2.02 Å, 1 Co at 2.30 Å
O ×1; neighbours 1 Li at 1.90 Å, 1 Ti at 2.01 Å, 1 Sn at 2.06 Å, 1 Co at 2.10 Å
Volume 305.9 Å³ per formula unit, formation energy -2.328 eV/atom